## Crystal structures (computed, machine-learned potential, ±1.2 kcal/mol per atom)

### Li4Co2MnO7
Space group Cm (No. 8), 56 atoms in the conventional cell
Cell: a = 28.318 Å, b = 2.804 Å, c = 5.718 Å, β = 96.87 °
Li ×2; neighbours 6 O at 1.92–2.39 Å
Li ×2; neighbours 6 O at 1.99–2.19 Å
Li ×2; neighbours 6 O at 2.01–2.32 Å
Li ×2; neighbours 6 O at 1.95–2.14 Å
Li ×2; neighbours 6 O at 1.99–2.13 Å
Li ×2; neighbours 6 O at 2.03–2.13 Å
Li ×2; neighbours 6 O at 1.89–2.19 Å
Li ×2; neighbours 6 O at 1.97–2.10 Å
Mn ×2; neighbours 6 O at 1.76–2.03 Å, 2 Mn at 2.80 Å
Mn ×2; neighbours 6 O at 1.88–1.94 Å, 2 Mn at 2.80 Å
Co ×2; neighbours 6 O at 1.81–1.99 Å
Co ×2; neighbours 6 O at 1.87–1.98 Å
Co ×2; neighbours 6 O at 1.88–1.95 Å
Co ×2; neighbours 6 O at 1.90–1.93 Å
O ×2; neighbours 1 Co at 1.90 Å, 2 Mn at 1.95 Å, 3 Li at 2.14–2.19 Å
O ×2; neighbours 1 Mn at 1.76 Å, 5 Li at 2.00–2.04 Å
O ×2; neighbours 4 Li at 1.89–2.05 Å, 2 Co at 1.90 Å
O ×2; neighbours 3 Co at 1.88–1.91 Å, 3 Li at 2.08–2.39 Å
O ×2; neighbours 1 Mn at 1.92 Å, 2 Co at 1.93 Å, 3 Li at 2.11–2.14 Å
O ×2; neighbours 2 Mn at 1.93 Å, 1 Co at 1.98 Å, 3 Li at 2.08–2.13 Å
O ×2; neighbours 3 Co at 1.90–1.99 Å, 3 Li at 2.03–2.09 Å
O ×2; neighbours 2 Mn at 1.90 Å, 4 Li at 1.95–2.10 Å
O ×2; neighbours 1 Co at 1.81 Å, 5 Li at 1.92–2.01 Å
O ×2; neighbours 3 Co at 1.87–1.94 Å, 3 Li at 2.08–2.17 Å
O ×2; neighbours 2 Co at 1.91 Å, 3 Li at 1.99–2.12 Å, 1 Mn at 2.03 Å
O ×2; neighbours 3 Co at 1.90–1.93 Å, 3 Li at 2.08–2.13 Å
O ×2; neighbours 2 Mn at 1.94 Å, 1 Co at 1.95 Å, 3 Li at 2.07–2.19 Å
O ×2; neighbours 1 Mn at 1.88 Å, 2 Co at 1.93 Å, 3 Li at 2.12–2.32 Å
Volume 112.7 Å³ per formula unit, formation energy -609 kcal/mol

### SrGe2
Space group Pnma (No. 62), 24 atoms in the conventional cell
Cell: a = 8.678 Å, b = 6.533 Å, c = 11.168 Å
Sr ×4; neighbours 11 Ge at 3.33–3.62 Å, 8 Sr at 4.20–4.69 Å
Sr ×4; neighbours 9 Ge at 3.21–3.49 Å, 8 Sr at 4.20–4.68 Å
Ge ×8; neighbours 3 Ge at 2.54–2.56 Å, 5 Sr at 3.21–3.41 Å
Ge ×4; neighbours 3 Ge at 2.56–2.60 Å, 5 Sr at 3.26–3.62 Å
Ge ×4; neighbours 3 Ge at 2.54–2.60 Å, 5 Sr at 3.21–3.43 Å
Volume 79.1 Å³ per formula unit, formation energy -35 kcal/mol

### Ca2SnS4
Space group P2_1/m (No. 11), 14 atoms in the conventional cell
Cell: a = 6.743 Å, b = 6.816 Å, c = 7.694 Å, β = 106.96 °
Ca ×2; neighbours 6 S at 2.87–2.96 Å
Ca ×2; neighbours 6 S at 2.79–2.96 Å
Sn ×2; neighbours 4 S at 2.33–2.39 Å
S ×2; neighbours 1 Sn at 2.34 Å, 2 Ca at 2.79–2.87 Å
S ×2; neighbours 1 Sn at 2.33 Å, 2 Ca at 2.79–2.87 Å
S ×4; neighbours 1 Sn at 2.39 Å, 4 Ca at 2.91–2.96 Å
Volume 169.1 Å³ per formula unit, formation energy -243 kcal/mol